Relaxed crystal structure (calculated, from a machine-learned potential, ±0.03 eV per atom)

### Ba2ZrF8
Space group Pnma (No. 62), 44 atoms in the conventional cell
Cell: a = 9.635 Å, b = 5.572 Å, c = 11.838 Å
Ba ×4 at 0.4457 0.7500 0.3398
Ba ×4 at 0.8615 0.7500 0.5583
Zr ×4 at 0.2424 0.7500 0.6416
F ×4 at 0.1356 0.7500 0.8080
F ×4 at 0.1470 0.7500 0.4749
F ×8 at 0.6569 0.0105 0.2537
F ×8 at 0.4076 0.9878 0.1372
F ×8 at 0.3570 0.5152 0.5378
Volume 158.9 Å³ per formula unit, formation energy -46.05 eV per formula unit